A3OF5, A = Mn, Fe, Co and Ni, space group P2_1 (No. 4) (calculated, ±0.03 eV/atom)

compound	a (Å)	b (Å)	c (Å)	β (°)	A–O distance (Å)	formation energy (eV/atom)
Mn3OF5	5.833	4.753	7.947	92.0	1.77	-2.724
Fe3OF5	5.653	4.661	7.910	91.7	1.81	-2.299
Co3OF5	5.587	4.624	7.775	92.3	1.73	-2.042
Ni3OF5	5.537	4.619	7.651	93.7	1.91	-1.941

X3WP6O24, X = Ti, Mn, Fe and Co, space group R3 (No. 146)

compound,a (Å),c (Å),volume per formula unit (Å³),X–O distance (Å),formation energy (eV/atom)
Ti3WP6O24,8.448,21.758,448.3,1.89,-2.673
Mn3WP6O24,8.124,21.434,408.4,1.86,-2.215
Fe3WP6O24,8.227,21.730,424.6,1.83,-2.041
Co3WP6O24,8.227,21.699,424.0,1.85,-1.868

Cu3Q4O12, Q = Cr, Mo and W, space group Im-3 (No. 204) (±3 kJ/mol per atom)

compound   a (Å)  volume per formula unit (Å³)  formation energy from the elements (kJ/mol)
Cu3Cr4O12  7.120  180.5                         -2729
Cu3Mo4O12  7.411  203.5                         -3008
Cu3W4O12   7.470  208.4                         -3203

M5B2P, M = Cr, Mn, Fe and Co, space group I4/mcm (No. 140) (±0.05 eV/atom)

| compound | a (Å) | c (Å) | M–B distance (Å) | formation energy (eV/atom) |
| --- | --- | --- | --- | --- |
| Cr5B2P | 5.559 | 10.377 | 2.17 | -0.445 |
| Mn5B2P | 5.540 | 10.389 | 2.17 | -0.446 |
| Fe5B2P | 5.467 | 10.313 | 2.15 | -0.307 |
| Co5B2P | 5.300 | 10.374 | 2.10 | -0.320 |